## Relaxed crystal structures (calculated, ±0.03 eV per atom)

Na8PO3
Space group P4/mmm (No. 123), 12 atoms in the conventional cell
Cell: a = 5.910 Å, c = 5.749 Å
Na ×8 at 0.2318 0.2318 0.7405
P ×1 at 0.5000 0.5000 0.0000
O ×2 at 0.5000 0.0000 0.5000
O ×1 at 0.0000 0.0000 0.0000
Volume 200.8 Å³ per formula unit, formation energy -11.70 eV per formula unit
Same arrangement of atoms: K8PO3, Na8NO3, Na8AsO3, Li8NO3

Na4P2O17
Space group P1 (No. 1), 46 atoms in the conventional cell
Cell: a = 5.382 Å, b = 10.009 Å, c = 14.811 Å, α = 70.88 °, β = 82.12 °, γ = 89.58 °
Na ×1 at 0.6368 0.4514 0.1854
Na ×1 at 0.1685 0.9575 0.1277
Na ×1 at 0.5052 0.4678 0.7791
Na ×1 at 0.9100 0.0460 0.8218
Na ×1 at 0.3640 0.1583 0.9176
Na ×1 at 0.8149 0.6731 0.9302
Na ×1 at 0.6994 0.8502 0.0659
Na ×1 at 0.1556 0.3276 0.0734
P ×1 at 0.1761 0.6425 0.0916
P ×1 at 0.6862 0.1592 0.0956
P ×1 at 0.8845 0.3336 0.8897
P ×1 at 0.3038 0.8664 0.9109
O ×1 at 0.2730 0.6990 0.9743
O ×1 at 0.8902 0.2185 0.9958
O ×1 at 0.2733 0.4945 0.1242
O ×1 at 0.4280 0.1630 0.0647
O ×1 at 0.7528 0.4631 0.9028
O ×1 at 0.5801 0.9033 0.9083
O ×1 at 0.8922 0.6425 0.0961
O ×1 at 0.7632 0.0089 0.1399
O ×1 at 0.1594 0.3596 0.8511
O ×1 at 0.1303 0.9480 0.9624
O ×1 at 0.2916 0.7408 0.1336
O ×1 at 0.7345 0.2575 0.1496
O ×1 at 0.7408 0.2641 0.8344
O ×1 at 0.2243 0.8755 0.8152
O ×1 at 0.1011 0.4096 0.2893
O ×1 at 0.4116 0.8945 0.2700
O ×1 at 0.7661 0.6641 0.7704
O ×1 at 0.4554 0.0979 0.7571
O ×1 at 0.7760 0.4867 0.5369
O ×1 at 0.6396 0.9361 0.6099
O ×1 at 0.3613 0.5767 0.3973
O ×1 at 0.2214 0.0015 0.4481
O ×1 at 0.2050 0.2259 0.5696
O ×1 at 0.1468 0.6736 0.5886
O ×1 at 0.7334 0.8128 0.4452
O ×1 at 0.7376 0.2381 0.4600
O ×1 at 0.6090 0.4384 0.6029
O ×1 at 0.8356 0.9581 0.6346
O ×1 at 0.5421 0.5741 0.3401
O ×1 at 0.1611 0.0814 0.3745
O ×1 at 0.0695 0.2373 0.6384
O ×1 at 0.2895 0.6831 0.6425
O ×1 at 0.8899 0.7914 0.3855
O ×1 at 0.6089 0.2467 0.3980
Volume 373.1 Å³ per formula unit, formation energy -27.02 eV per formula unit

NaPO3
Space group P-1 (No. 2), 30 atoms in the conventional cell
Cell: a = 6.987 Å, b = 7.039 Å, c = 7.800 Å, α = 93.58 °, β = 103.12 °, γ = 90.05 °
Na ×2 at 0.5787 0.7579 0.7989
Na ×2 at 0.0545 0.7522 0.7796
Na ×2 at 0.2562 0.9774 0.5154
P ×2 at 0.6214 0.2369 0.8217
P ×2 at 0.0404 0.2379 0.8188
P ×2 at 0.2809 0.4465 0.6166
O ×2 at 0.5591 0.0630 0.7035
O ×2 at 0.0426 0.0633 0.7016
O ×2 at 0.3653 0.7685 0.9871
O ×2 at 0.8730 0.7664 0.9900
O ×2 at 0.8231 0.3177 0.7898
O ×2 at 0.4896 0.4132 0.7471
O ×2 at 0.1327 0.4138 0.7429
O ×2 at 0.2755 0.6543 0.5953
O ×2 at 0.7575 0.6937 0.5374
Volume 62.1 Å³ per formula unit, formation energy -12.66 eV per formula unit

Na3P2O8
Space group P2_1/c (No. 14), 52 atoms in the conventional cell
Cell: a = 9.128 Å, b = 6.843 Å, c = 12.689 Å, β = 123.67 °
Na ×4 at 0.6542 0.8514 0.7213
Na ×4 at 0.0076 0.8722 0.2230
Na ×4 at 0.2924 0.6331 0.5630
P ×4 at 0.6621 0.3399 0.6791
P ×4 at 0.3095 0.1652 0.5218
O ×4 at 0.7854 0.4011 0.6415
O ×4 at 0.5901 0.5158 0.7140
O ×4 at 0.7332 0.1772 0.7739
O ×4 at 0.3607 0.9667 0.5971
O ×4 at 0.2320 0.3085 0.5666
O ×4 at 0.2017 0.1139 0.3837
O ×4 at 0.4900 0.2546 0.5476
O ×4 at 0.0016 0.7917 0.4145
Volume 164.9 Å³ per formula unit, formation energy -24.94 eV per formula unit

NaPO3
Space group P2_1/c (No. 14), 40 atoms in the conventional cell
Cell: a = 6.919 Å, b = 6.130 Å, c = 13.671 Å, β = 118.44 °
Na ×4 at 0.4998 0.6317 0.6294
Na ×4 at 0.2441 0.1199 0.5064
P ×4 at 0.7233 0.1388 0.7158
P ×4 at 0.9284 0.3744 0.6097
O ×4 at 0.7380 0.9745 0.0556
O ×4 at 0.9539 0.2944 0.0395
O ×4 at 0.1524 0.9918 0.1698
O ×4 at 0.6250 0.5137 0.1198
O ×4 at 0.5753 0.2967 0.7291
O ×4 at 0.9280 0.2638 0.7164
Volume 63.7 Å³ per formula unit, formation energy -12.61 eV per formula unit

Na3PO4
Space group P1 (No. 1), 8 atoms in the conventional cell
Cell: a = 5.116 Å, b = 5.137 Å, c = 5.188 Å, α = 114.85 °, β = 99.58 °, γ = 113.64 °
Na ×1 at 0.5677 0.0694 0.5011
Na ×1 at 0.7525 0.5020 0.2429
Na ×1 at 0.2565 0.5095 0.7550
P ×1 at 0.9859 0.9853 0.0001
O ×1 at 0.2999 0.0105 0.0216
O ×1 at 0.9868 0.2746 0.9767
O ×1 at 0.9302 0.0097 0.2915
O ×1 at 0.7206 0.6391 0.7110
Volume 103.7 Å³ per formula unit, formation energy -19.55 eV per formula unit

NaPO4
Space group Cmce (No. 64), 144 atoms in the conventional cell
Cell: a = 18.989 Å, b = 10.470 Å, c = 10.178 Å
Na ×16 at 0.3287 0.8894 0.3152
Na ×8 at 0.0000 0.3800 0.3141
P ×16 at 0.4240 0.7994 0.0226
P ×8 at 0.3198 0.0000 0.0000
O ×16 at 0.4129 0.8299 0.4661
O ×16 at 0.4165 0.8198 0.1662
O ×8 at 0.0000 0.3508 0.9744
O ×16 at 0.2804 0.9471 0.1132
O ×16 at 0.3740 0.8952 0.9429
O ×16 at 0.4119 0.9337 0.6877
O ×8 at 0.2500 0.8006 0.7500
Volume 84.3 Å³ per formula unit, formation energy -9.82 eV per formula unit

NaPO4
Space group P2_1/c (No. 14), 48 atoms in the conventional cell
Cell: a = 6.399 Å, b = 13.338 Å, c = 9.414 Å, β = 94.07 °
Na ×4 at 0.4991 0.1325 0.0028
Na ×4 at 0.0025 0.1225 0.4995
P ×4 at 0.1014 0.4991 0.3160
P ×4 at 0.9985 0.3336 0.5005
O ×4 at 0.8021 0.2246 0.0086
O ×4 at 0.1952 0.2756 0.4932
O ×4 at 0.9624 0.4073 0.3663
O ×4 at 0.3098 0.4984 0.3952
O ×4 at 0.9185 0.9995 0.3415
O ×4 at 0.0347 0.0920 0.1337
O ×4 at 0.4743 0.3515 0.8031
O ×4 at 0.4195 0.0854 0.3842
Volume 100.2 Å³ per formula unit, formation energy -12.40 eV per formula unit

* * *

## Relaxed crystal structures (±0.7 kcal/mol per atom)

### Na4PbP6O18
Space group P1 (No. 1), 29 atoms in the conventional cell
Cell: a = 7.177 Å, b = 7.758 Å, c = 7.787 Å, α = 117.09 °, β = 102.66 °, γ = 95.08 °
Na ×1; neighbours 7 O at 2.31–2.75 Å
Na ×1; neighbours 7 O at 2.34–2.79 Å
Na ×1; neighbours 6 O at 2.31–2.55 Å
Na ×1; neighbours 5 O at 2.30–3.01 Å
P ×1; neighbours 4 O at 1.48–1.61 Å
P ×1; neighbours 4 O at 1.47–1.61 Å
P ×1; neighbours 4 O at 1.48–1.62 Å
P ×1; neighbours 4 O at 1.48–1.62 Å
P ×1; neighbours 4 O at 1.47–1.61 Å
P ×1; neighbours 4 O at 1.47–1.61 Å
Pb ×1; neighbours 7 O at 2.40–2.77 Å
O ×1; neighbours 1 P at 1.47 Å, 2 Na at 2.31–2.35 Å
O ×1; neighbours 1 P at 1.47 Å, 2 Na at 2.32–2.34 Å
O ×1; neighbours 1 P at 1.48 Å, 2 Na at 2.63–3.01 Å, 1 Pb at 2.69 Å
O ×1; neighbours 1 P at 1.48 Å, 1 Na at 2.56 Å, 1 Pb at 2.67 Å
O ×1; neighbours 2 P at 1.60 Å
O ×1; neighbours 2 P at 1.61 Å
O ×1; neighbours 1 P at 1.49 Å, 2 Na at 2.37 Å, 1 Pb at 2.74 Å
O ×1; neighbours 1 P at 1.50 Å, 1 Na at 2.40 Å, 1 Pb at 2.40 Å
O ×1; neighbours 1 P at 1.48 Å, 3 Na at 2.35–2.52 Å
O ×1; neighbours 1 P at 1.49 Å, 2 Na at 2.43–2.55 Å, 1 Pb at 2.77 Å
O ×1; neighbours 1 P at 1.47 Å, 2 Na at 2.30–2.34 Å
O ×1; neighbours 1 P at 1.48 Å, 1 Na at 2.31 Å, 1 Pb at 2.62 Å
O ×1; neighbours 1 P at 1.50 Å, 2 Na at 2.39–2.46 Å, 1 Pb at 2.56 Å
O ×1; neighbours 1 P at 1.48 Å, 3 Na at 2.34–2.40 Å
O ×1; neighbours 2 P at 1.61 Å, 1 Na at 2.79 Å
O ×1; neighbours 2 P at 1.61 Å, 1 Na at 2.75 Å
O ×1; neighbours 2 P at 1.61 Å
O ×1; neighbours 2 P at 1.61 Å
Volume 367.7 Å³ per formula unit, formation energy -1635 kcal/mol

### Na3Pb2P6O18
Space group P-1 (No. 2), 29 atoms in the conventional cell
Cell: a = 7.809 Å, b = 7.810 Å, c = 7.824 Å, α = 117.35 °, β = 102.89 °, γ = 97.23 °
Na ×2; neighbours 6 O at 2.26–2.89 Å
Na ×1; neighbours 6 O at 2.35–2.58 Å
P ×2; neighbours 4 O at 1.48–1.61 Å
P ×2; neighbours 4 O at 1.47–1.62 Å
P ×2; neighbours 4 O at 1.47–1.61 Å
Pb ×2; neighbours 5 O at 2.44–2.99 Å
O ×2; neighbours 2 P at 1.60 Å
O ×2; neighbours 1 P at 1.47 Å, 2 Na at 2.26–2.45 Å
O ×2; neighbours 1 P at 1.49 Å, 1 Pb at 2.49 Å, 1 Na at 2.89 Å
O ×2; neighbours 1 P at 1.47 Å, 1 Na at 2.35 Å, 1 Pb at 2.97 Å
O ×2; neighbours 1 P at 1.49 Å, 2 Na at 2.37–2.41 Å, 1 Pb at 2.63 Å
O ×2; neighbours 2 P at 1.61 Å
O ×2; neighbours 1 P at 1.50 Å, 1 Na at 2.37 Å, 1 Pb at 2.44 Å
O ×2; neighbours 1 P at 1.48 Å, 2 Na at 2.33–2.58 Å, 1 Pb at 2.99 Å
O ×2; neighbours 2 P at 1.60 Å
Volume 398.5 Å³ per formula unit, formation energy -1540 kcal/mol

### Na2Pd3P4O14
Space group P4/mnc (No. 128), 92 atoms in the conventional cell
Cell: a = 9.505 Å, c = 13.272 Å
Na ×8; neighbours 8 O at 2.28–2.97 Å
P ×16; neighbours 4 O at 1.51–1.60 Å
Pd ×4; neighbours 4 O at 2.01 Å
Pd ×8; neighbours 4 O at 2.00 Å
O ×8; neighbours 2 P at 1.60 Å
O ×16; neighbours 1 P at 1.52 Å, 1 Pd at 2.01 Å, 2 Na at 2.53–2.97 Å
O ×16; neighbours 1 P at 1.51 Å, 1 Pd at 2.01 Å, 1 Na at 2.55 Å
O ×16; neighbours 1 P at 1.52 Å, 1 Pd at 2.00 Å, 1 Na at 2.28 Å
Volume 299.8 Å³ per formula unit, formation energy -1059 kcal/mol

### Na3PrP2O8
Space group Pca2_1 (No. 29), 112 atoms in the conventional cell
Cell: a = 13.892 Å, b = 5.297 Å, c = 18.524 Å
Na ×4; neighbours 7 O at 2.34–2.87 Å
Na ×4; neighbours 8 O at 2.32–2.98 Å
Na ×4; neighbours 6 O at 2.26–2.49 Å
Na ×4; neighbours 8 O at 2.32–3.02 Å
Na ×4; neighbours 8 O at 2.36–3.02 Å
Na ×4; neighbours 6 O at 2.28–2.49 Å
Pr ×4; neighbours 8 O at 2.37–2.76 Å
Pr ×4; neighbours 9 O at 2.37–3.34 Å
P ×4; neighbours 4 O at 1.53–1.55 Å
P ×4; neighbours 4 O at 1.53 Å
P ×4; neighbours 4 O at 1.53 Å
P ×4; neighbours 4 O at 1.52–1.55 Å
O ×4; neighbours 1 P at 1.52 Å, 3 Na at 2.32–2.37 Å
O ×4; neighbours 1 P at 1.54 Å, 1 Pr at 2.47 Å, 4 Na at 2.49–2.68 Å
O ×4; neighbours 1 P at 1.54 Å, 2 Na at 2.35–3.02 Å, 1 Pr at 2.37 Å
O ×4; neighbours 1 P at 1.54 Å, 4 Na at 2.45–2.76 Å, 1 Pr at 2.45 Å
O ×4; neighbours 1 P at 1.55 Å, 2 Na at 2.36–2.47 Å, 1 Pr at 2.38 Å
O ×4; neighbours 1 P at 1.53 Å, 3 Na at 2.32–2.37 Å
O ×4; neighbours 1 P at 1.53 Å, 1 Pr at 2.44 Å, 3 Na at 2.44–2.64 Å
O ×4; neighbours 1 P at 1.54 Å, 1 Na at 2.37 Å, 1 Pr at 2.38 Å
O ×4; neighbours 1 P at 1.54 Å, 1 Na at 2.36 Å, 2 Pr at 2.66–2.77 Å
O ×4; neighbours 1 P at 1.54 Å, 1 Na at 2.36 Å, 3 Pr at 2.71–3.34 Å
O ×4; neighbours 1 P at 1.55 Å, 2 Na at 2.34–2.42 Å, 1 Pr at 2.37 Å
O ×4; neighbours 1 P at 1.54 Å, 4 Na at 2.26–2.98 Å, 1 Pr at 2.48 Å
O ×4; neighbours 1 P at 1.54 Å, 4 Na at 2.28–3.02 Å, 1 Pr at 2.47 Å
O ×4; neighbours 1 P at 1.54 Å, 3 Na at 2.30–2.93 Å, 1 Pr at 2.45 Å
O ×4; neighbours 1 P at 1.53 Å, 1 Pr at 2.43 Å, 3 Na at 2.45–2.69 Å
O ×4; neighbours 1 P at 1.54 Å, 3 Na at 2.31–2.87 Å, 1 Pr at 2.43 Å
Volume 170.4 Å³ per formula unit, formation energy -930 kcal/mol

### NaRu2P4O14
Space group P1 (No. 1), 21 atoms in the conventional cell
Cell: a = 4.760 Å, b = 7.012 Å, c = 7.832 Å, α = 91.33 °, β = 91.58 °, γ = 107.29 °
Na ×1; neighbours 6 O at 2.33–2.75 Å
P ×1; neighbours 4 O at 1.49–1.58 Å
P ×1; neighbours 4 O at 1.49–1.58 Å
P ×1; neighbours 4 O at 1.50–1.60 Å
P ×1; neighbours 4 O at 1.50–1.60 Å
Ru ×1; neighbours 6 O at 1.94–2.01 Å
Ru ×1; neighbours 6 O at 1.97–2.03 Å
O ×1; neighbours 1 P at 1.54 Å, 1 Ru at 1.99 Å, 1 Na at 2.33 Å
O ×1; neighbours 1 P at 1.54 Å, 1 Ru at 1.99 Å, 1 Na at 2.33 Å
O ×1; neighbours 2 P at 1.58–1.60 Å
O ×1; neighbours 2 P at 1.58–1.60 Å
O ×1; neighbours 1 P at 1.52 Å, 1 Ru at 2.02 Å, 1 Na at 2.69 Å
O ×1; neighbours 1 P at 1.52 Å, 1 Ru at 2.03 Å, 1 Na at 2.65 Å
O ×1; neighbours 1 P at 1.49 Å, 1 Ru at 2.01 Å
O ×1; neighbours 1 P at 1.49 Å, 1 Ru at 2.01 Å
O ×1; neighbours 1 P at 1.52 Å, 1 Ru at 1.94 Å
O ×1; neighbours 1 P at 1.52 Å, 1 Ru at 1.94 Å
O ×1; neighbours 1 P at 1.54 Å, 1 Ru at 2.01 Å, 1 Na at 2.75 Å
O ×1; neighbours 1 P at 1.54 Å, 1 Ru at 2.01 Å, 1 Na at 2.74 Å
O ×1; neighbours 1 P at 1.50 Å, 1 Ru at 1.97 Å
O ×1; neighbours 1 P at 1.50 Å, 1 Ru at 1.97 Å
Volume 249.4 Å³ per formula unit, formation energy -1001 kcal/mol

### Na3PS2O2
Space group Pbca (No. 61), 64 atoms in the conventional cell
Cell: a = 5.818 Å, b = 17.396 Å, c = 11.234 Å
Na ×8; neighbours 3 O at 2.23–2.33 Å, 2 S at 2.81–3.38 Å
Na ×8; neighbours 1 O at 2.30 Å, 5 S at 2.82–2.97 Å
Na ×8; neighbours 2 O at 2.28–2.33 Å, 4 S at 2.87–3.47 Å
P ×8; neighbours 2 O at 1.52 Å, 2 S at 2.05–2.07 Å
S ×8; neighbours 1 P at 2.07 Å, 5 Na at 2.81–2.96 Å
S ×8; neighbours 1 P at 2.05 Å, 6 Na at 2.89–3.47 Å
O ×8; neighbours 1 P at 1.52 Å, 3 Na at 2.23–2.30 Å
O ×8; neighbours 1 P at 1.53 Å, 3 Na at 2.28–2.33 Å
Volume 142.1 Å³ per formula unit, formation energy -331 kcal/mol